# Relaxed crystal structures (computed, machine-learned potential, ±0.05 eV per atom)

### SrReO2
Space group I-4m2 (No. 119), 32 atoms in the conventional cell
Cell: a = 6.099 Å, c = 12.307 Å
Sr ×8 at 0.0000 0.2443 0.1294; neighbours 6 O at 2.45–2.48 Å
Re ×8 at 0.5000 0.7160 0.0803; neighbours 4 O at 2.11 Å, 3 Re at 2.63–2.72 Å
O ×8 at 0.7007 0.5000 0.1700; neighbours 2 Re at 2.11 Å, 3 Sr at 2.45–2.48 Å
O ×8 at 0.5000 0.1971 0.4298; neighbours 2 Re at 2.11 Å, 3 Sr at 2.48 Å
Volume 57.2 Å³ per formula unit, formation energy -6.47 eV per formula unit

### SrAl2H2
Space group P-3m1 (No. 164), 5 atoms in the conventional cell
Cell: a = 4.499 Å, c = 4.685 Å
Sr ×1 at 0.0000 0.0000 0.5000; neighbours 6 H at 2.64 Å
Al ×2 at 0.3333 0.6667 0.0415; neighbours 1 H at 1.70 Å
H ×2 at 0.3333 0.6667 0.4041; neighbours 1 Al at 1.70 Å, 3 Sr at 2.64 Å
Volume 82.1 Å³ per formula unit, formation energy -1.81 eV per formula unit

### Cs2ZnBi2S5
Space group Pnma (No. 62), 40 atoms in the conventional cell
Cell: a = 15.693 Å, b = 4.076 Å, c = 18.172 Å
Cs ×4 at 0.5062 0.7500 0.8780; neighbours 7 S at 3.44–3.51 Å
Cs ×4 at 0.9599 0.7500 0.1183; neighbours 6 S at 3.40–3.58 Å
Zn ×4 at 0.7056 0.7500 0.1446; neighbours 4 S at 2.35–2.41 Å
Bi ×4 at 0.7508 0.7500 0.4832; neighbours 6 S at 2.60–3.21 Å
Bi ×4 at 0.7936 0.7500 0.8025; neighbours 6 S at 2.73–2.93 Å
S ×4 at 0.6057 0.7500 0.2431; neighbours 1 Zn at 2.38 Å, 2 Bi at 2.80 Å, 3 Cs at 3.40–3.48 Å
S ×4 at 0.6400 0.7500 0.0283; neighbours 1 Zn at 2.35 Å, 2 Bi at 2.79 Å, 3 Cs at 3.44–3.51 Å
S ×4 at 0.7139 0.7500 0.6567; neighbours 2 Zn at 2.41 Å, 2 Bi at 2.93–3.21 Å, 2 Cs at 3.48 Å
S ×4 at 0.8191 0.7500 0.3525; neighbours 3 Bi at 2.60–2.85 Å, 2 Cs at 3.45 Å
S ×4 at 0.8689 0.7500 0.9378; neighbours 3 Bi at 2.73–2.89 Å, 3 Cs at 3.52–3.58 Å
Volume 290.6 Å³ per formula unit, formation energy -8.71 eV per formula unit